# Lowest-energy products of mixtures of solids, 0 K (computed)

6 PdSe2 + 6 Pt → 6 PdSe + Pt5Se4 + PtSe2   −58 ± 20 kcal/mol
9 PuO2 + 12 Eu → 5 Pu + 12 EuO + 2 Pu2O3   −264 ± 18 kcal/mol
Y2O3 + Sc: no products of lower energy found
Li2Se + USe3: no products of lower energy found

Tm2S3 + PbS = PbTm2S4   -11 ± 15 kJ/mol
TbN + Ac: no products of lower energy found
3 HfCl4 + 4 Pm = 3 Hf + 4 PmCl3   -871 ± 40 kJ/mol
GdN + Ta3N5: no products of lower energy found

WCl6 + 2 Y = W + 2 YCl3   -14.75 ± 0.18 eV
3 PdCl2 + 2 Sc = 3 Pd + 2 ScCl3   -14.11 ± 0.2 eV
As2S3 + 2 Ir = S + 2 IrAsS   -3.19 ± 0.2 eV